Polymorphs of LiIrGe2 (calculated, from a machine-learned potential, ±0.6 kcal/mol)

A) R3m, 64.1 Å³ per formula unit, energy above the lowest 0.0 kcal/mol; a = 4.037 Å, c = 13.638 Å
   Li (0.000, 0.000, 0.610): 7 Ge at 2.59–2.97 Å, 4 Ir at 2.61–3.03 Å
   Ge (0.000, 0.000, 0.393): 3 Ir at 2.55 Å, 1 Ge at 2.71 Å, 4 Li at 2.82–2.97 Å
   Ge (0.667, 0.333, 0.528): 3 Ir at 2.47 Å, 3 Li at 2.59 Å, 1 Ge at 2.71 Å
   Ir (0.333, 0.667, 0.469): 6 Ge at 2.47–2.55 Å, 4 Li at 2.61–3.03 Å
B) Fm-3m, 55.9 Å³ per formula unit, energy above the lowest 0.1 kcal/mol; a = 6.068 Å
   Li (0.000, 0.500, 0.000): 8 Ge at 2.63 Å, 6 Ir at 3.03 Å
   Ge (0.250, 0.750, 0.250): 4 Ir at 2.63 Å, 4 Li at 2.63 Å
   Ir (0.500, 0.500, 0.000): 8 Ge at 2.63 Å, 6 Li at 3.03 Å


Polymorphs of TiIrGe (±7 meV/atom)

1) Pnma, 45.3 Å³ per formula unit, relative energy 0 meV/atom; a = 6.256 Å, b = 3.939 Å, c = 7.352 Å
   Ti (0.527, 0.750, 0.313): 5 Ge at 2.70–2.76 Å, 6 Ir at 2.86–2.95 Å, 6 Ti at 3.26–3.94 Å
   Ge (0.761, 0.750, 0.622): 4 Ir at 2.43–2.50 Å, 5 Ti at 2.70–2.76 Å
   Ir (0.654, 0.750, 0.940): 4 Ge at 2.43–2.50 Å, 6 Ti at 2.86–2.95 Å, 2 Ir at 2.90 Å

2) Ima2, 44.8 Å³ per formula unit, relative energy 16 meV/atom; a = 7.436 Å, b = 11.096 Å, c = 6.517 Å
   Ti (0.250, 0.806, 0.705): 5 Ge at 2.67–2.99 Å, 6 Ir at 2.75–2.86 Å, 6 Ti at 3.27–3.75 Å
   Ti (0.250, 0.233, 0.746): 6 Ge at 2.62–2.94 Å, 6 Ir at 2.86–3.52 Å, 6 Ti at 3.13–3.75 Å
   Ti (0.250, 0.002, 0.080): 5 Ge at 2.66–2.78 Å, 6 Ir at 2.79–3.22 Å, 6 Ti at 3.13–3.72 Å
   Ge (0.494, 0.833, 0.002): 3 Ir at 2.48–2.50 Å, 6 Ti at 2.63–2.72 Å
   Ge (0.250, 0.047, 0.500): 6 Ir at 2.52–2.54 Å, 4 Ti at 2.62–2.99 Å
   Ir (0.451, 0.623, 0.872): 4 Ge at 2.48–2.54 Å, 6 Ti at 2.75–3.52 Å, 3 Ir at 2.82–2.99 Å
   Ir (0.500, 0.000, 0.750): 4 Ge at 2.48–2.53 Å, 2 Ir at 2.84 Å, 6 Ti at 2.84–3.19 Å


Crystal structure (±0.05 eV/atom)

### SrIrGe3
Space group I4mm (No. 107), 10 atoms in the conventional cell
Cell: a = 4.438 Å, c = 10.084 Å
Sr ×2 at 0.5000 0.5000 0.4995
Ge ×4 at 0.5000 0.0000 0.2539
Ge ×2 at 0.0000 0.0000 0.4124
Ir ×2 at 0.5000 0.5000 0.1495
Volume 99.3 Å³ per formula unit, formation energy -0.541 eV/atom
Same arrangement of atoms: LaFeGe3, NdIrSi3, LaRuGe3, CeCoGe3


Crystal structures

### LaIr2Ge2
Space group P4/nmm (No. 129), 10 atoms in the conventional cell, origin choice 2
Cell: a = 4.268 Å, c = 10.066 Å
La ×2 at 0.7500 0.7500 0.2555; neighbours 9 Ir at 3.25–3.73 Å, 9 Ge at 3.26–3.89 Å, 4 La at 4.27 Å
Ge ×2 at 0.7500 0.2500 0.5000; neighbours 4 Ir at 2.48 Å, 4 La at 3.26 Å
Ge ×2 at 0.7500 0.7500 0.8694; neighbours 5 Ir at 2.45–2.51 Å, 5 La at 3.27–3.89 Å
Ir ×2 at 0.7500 0.2500 0.0000; neighbours 4 Ge at 2.51 Å, 4 Ir at 3.02 Å, 4 La at 3.34 Å
Ir ×2 at 0.7500 0.7500 0.6260; neighbours 5 Ge at 2.45–2.48 Å, 5 La at 3.25–3.73 Å
Volume 91.7 Å³ per formula unit, formation energy -0.823 eV/atom

---

### CaSO4
Space group Cmcm (No. 63), 24 atoms in the conventional cell
Cell: a = 6.965 Å, b = 6.185 Å, c = 6.979 Å
Ca ×4 at 0.0000 0.3495 0.7500; neighbours 8 O at 2.34–2.53 Å
S ×4 at 0.0000 0.8464 0.7500; neighbours 4 O at 1.47 Å
O ×8 at 0.6703 0.4873 0.7500; neighbours 1 S at 1.47 Å, 2 Ca at 2.45–2.53 Å
O ×8 at 0.0000 0.2965 0.0814; neighbours 1 S at 1.47 Å, 2 Ca at 2.34–2.49 Å
Volume 75.2 Å³ per formula unit, formation energy -2.511 eV/atom

---

### C5H21B6N2O
Space group P-1 (No. 2), 70 atoms in the conventional cell
Cell: a = 8.357 Å, b = 8.540 Å, c = 9.156 Å, α = 64.77 °, β = 79.60 °, γ = 69.67 °
B ×2 at 0.8236 0.6819 0.4424; neighbours 1 H at 1.20 Å, 5 B at 1.78 Å
B ×2 at 0.0208 0.6786 0.3299; neighbours 1 H at 1.19 Å, 5 B at 1.77 Å
B ×2 at 0.8111 0.4563 0.5333; neighbours 1 H at 1.20 Å, 5 B at 1.78 Å
B ×2 at 0.9050 0.5363 0.3361; neighbours 1 H at 1.20 Å, 5 B at 1.78 Å
B ×2 at 0.8694 0.5489 0.6495; neighbours 1 H at 1.20 Å, 5 B at 1.78 Å
B ×2 at 0.9989 0.6869 0.5230; neighbours 1 H at 1.20 Å, 5 B at 1.77 Å
H ×2 at 0.3495 0.5313 0.8924; neighbours 1 N at 1.04 Å
H ×2 at 0.3292 0.9984 0.8942; neighbours 1 C at 1.09 Å
H ×2 at 0.3233 0.5725 0.4446; neighbours 1 B at 1.20 Å
H ×2 at 0.5465 0.6946 0.2681; neighbours 1 C at 1.09 Å
H ×2 at 0.1955 0.9643 0.3301; neighbours 1 C at 1.09 Å
H ×2 at 0.2193 0.1646 0.9735; neighbours 1 C at 1.09 Å
H ×2 at 0.0580 0.6930 0.8178; neighbours 1 C at 1.09 Å
H ×2 at 0.0023 0.1802 0.4620; neighbours 1 B at 1.20 Å
H ×2 at 0.6984 0.8106 0.4014; neighbours 1 B at 1.20 Å
H ×2 at 0.3080 0.1261 0.2206; neighbours 1 C at 1.09 Å
H ×2 at 0.0894 0.6817 0.0110; neighbours 1 C at 1.09 Å
H ×2 at 0.4995 0.6995 0.6710; neighbours 1 C at 1.09 Å
H ×2 at 0.0803 0.8848 0.8336; neighbours 1 C at 1.09 Å
H ×2 at 0.1416 0.9797 0.0186; neighbours 1 C at 1.09 Å
H ×2 at 0.8379 0.5625 0.2194; neighbours 1 B at 1.20 Å
H ×2 at 0.5826 0.0944 0.6435; neighbours 1 C at 1.09 Å
H ×2 at 0.2221 0.4175 0.2439; neighbours 1 B at 1.20 Å
H ×2 at 0.6316 0.3007 0.0755; neighbours 1 N at 1.03 Å
H ×2 at 0.6802 0.1011 0.3573; neighbours 1 C at 1.09 Å
H ×2 at 0.9650 0.1947 0.7903; neighbours 1 B at 1.19 Å
H ×2 at 0.3006 0.7132 0.6129; neighbours 1 C at 1.09 Å
C ×2 at 0.3612 0.7517 0.6826; neighbours 3 H at 1.09 Å, 1 N at 1.48 Å
C ×2 at 0.1194 0.7371 0.8819; neighbours 3 H at 1.09 Å, 1 N at 1.48 Å
C ×2 at 0.3167 0.9827 0.2697; neighbours 3 H at 1.09 Å, 1 N at 1.45 Å
C ×2 at 0.5241 0.2390 0.8428; neighbours 1 H at 1.09 Å, 1 O at 1.25 Å, 1 N at 1.32 Å
C ×2 at 0.2560 0.0207 0.9983; neighbours 3 H at 1.09 Å, 1 N at 1.45 Å
N ×2 at 0.6935 0.3285 0.1454; neighbours 2 H at 1.03 Å, 2 C at 1.48 Å
N ×2 at 0.3592 0.9183 0.1398; neighbours 3 C at 1.32–1.45 Å
O ×2 at 0.4903 0.3077 0.9454; neighbours 1 C at 1.25 Å
Volume 277.0 Å³ per formula unit, formation energy -0.246 eV/atom